Polymorphs of Mg14YMn (calculated, ±2 kcal/mol)

A) P-6m2, 367.9 Å³ per formula unit, relative energy 2.3 kcal/mol
   Y: 12 Mg at 3.22 Å
   Mg: 10 to 12 Mg at 3.10–3.34 Å, 0 to 2 Mn at 3.08–3.22 Å, 0 to 2 Y at 3.22 Å
   Mn: 12 Mg at 3.08–3.22 Å
B) Amm2, 367.5 Å³ per formula unit, relative energy 0.0 kcal/mol
   Y: 10 Mg at 3.19–3.25 Å, 2 Mn at 3.19 Å
   Mg: 8 to 12 Mg at 3.09–3.29 Å, 0 to 2 Mn at 3.06–3.39 Å, 0 to 2 Y at 3.19–3.25 Å
   Mn: 10 Mg at 3.06–3.39 Å, 2 Y at 3.19 Å

Polymorphs of Mg14YMo (±7 meV/atom)

1) Amm2, 358.2 Å³ per formula unit, relative energy 0 meV/atom; a = 10.245 Å, b = 6.187 Å, c = 11.302 Å
   Y: 2 Mo at 3.10 Å, 10 Mg at 3.17–3.24 Å
   Mg: 8 to 12 Mg at 3.00–3.36 Å, 0 to 2 Mo at 2.94–3.37 Å, 0 to 2 Y at 3.17–3.24 Å
   Mo: 10 Mg at 2.94–3.37 Å, 2 Y at 3.10 Å
2) P-6m2, 357.7 Å³ per formula unit, relative energy 17 meV/atom; a = 6.400 Å, c = 10.084 Å
   Y: 12 Mg at 3.20–3.22 Å
   Mg: 10 to 12 Mg at 3.02–3.33 Å, 0 to 2 Y at 3.20–3.22 Å, 0 to 2 Mo at 2.96–3.20 Å
   Mo: 12 Mg at 2.96–3.20 Å

Polymorphs of Mg14YNbO16 (±5 kcal/mol)

a) Pmmm, 318.2 Å³ per formula unit, energy above the lowest 2.8 kcal/mol; a = 4.295 Å, b = 8.558 Å, c = 8.659 Å
   Y: 6 O at 2.13–2.24 Å
   Mg: 6 O at 1.97–2.27 Å
   Nb: 6 O at 2.15–2.31 Å
   O: 4 to 6 Mg at 1.97–2.27 Å, 0 to 2 Y at 2.13–2.24 Å, 0 to 2 Nb at 2.15–2.31 Å
b) P4/mmm, 316.8 Å³ per formula unit, energy above the lowest 0.0 kcal/mol; a = 8.604 Å, c = 4.278 Å
   Y: 6 O at 2.14–2.21 Å
   Mg: 6 O at 1.98–2.27 Å
   Nb: 6 O at 2.14–2.32 Å
   O: 4 to 6 Mg at 1.98–2.27 Å, 0 to 2 Y at 2.14–2.21 Å, 0 to 2 Nb at 2.14–2.32 Å

Polymorphs of Mg14YNi (±2 kcal/mol)

a) P-6m2, 355.2 Å³ per formula unit, relative energy 7.1 kcal/mol; a = 6.376 Å, c = 10.087 Å
   Y: 12 Mg at 3.19–3.23 Å
   Mg: 10 to 12 Mg at 3.01–3.33 Å, 0 to 2 Y at 3.19–3.23 Å, 0 to 2 Ni at 2.93–3.19 Å
   Ni: 12 Mg at 2.93–3.19 Å

b) Amm2, 356.6 Å³ per formula unit, relative energy 0.0 kcal/mol; a = 10.147 Å, b = 6.130 Å, c = 11.467 Å
   Y: 2 Ni at 3.10 Å, 14 Mg at 3.13–3.96 Å
   Mg: 8 to 12 Mg at 2.89–3.49 Å, 0 to 1 Ni at 2.74–3.03 Å, 0 to 2 Y at 3.13–3.96 Å
   Ni: 8 Mg at 2.74–3.03 Å, 2 Y at 3.10 Å

Polymorphs of Mg14YTiO16 (±5 kcal/mol)

A) Pmmm, 314.9 Å³ per formula unit, energy above the lowest 0.2 kcal/mol
   Y: 6 O at 2.15–2.23 Å
   Mg: 6 O at 2.01–2.27 Å
   Ti: 6 O at 2.14–2.26 Å
   O: 4 to 6 Mg at 2.01–2.27 Å, 0 to 2 Y at 2.15–2.23 Å, 0 to 2 Ti at 2.14–2.26 Å

B) P4/mmm, 314.6 Å³ per formula unit, energy above the lowest 0.0 kcal/mol
   Y: 6 O at 2.15–2.21 Å
   Mg: 6 O at 2.02–2.26 Å
   Ti: 6 O at 2.15–2.25 Å
   O: 4 to 6 Mg at 2.02–2.26 Å, 0 to 2 Y at 2.15–2.21 Å, 0 to 2 Ti at 2.15–2.25 Å

Polymorphs of Mg14YW (±2 kcal/mol)

A) P-6m2, 355.8 Å³ per formula unit, relative energy 7.8 kcal/mol
   Y: 12 Mg at 3.19–3.23 Å
   Mg: 10 to 12 Mg at 3.02–3.32 Å, 0 to 2 Y at 3.19–3.23 Å, 0 to 2 W at 2.95–3.19 Å
   W: 12 Mg at 2.95–3.19 Å
B) Amm2, 357.1 Å³ per formula unit, relative energy 0.0 kcal/mol
   Y: 2 W at 3.10 Å, 10 Mg at 3.16–3.24 Å
   Mg: 8 to 12 Mg at 2.99–3.35 Å, 0 to 2 W at 2.94–3.36 Å, 0 to 2 Y at 3.16–3.24 Å
   W: 10 Mg at 2.94–3.36 Å, 2 Y at 3.10 Å